## Relaxed crystal structures (computed, ±5 kJ/mol per atom)

LiV6O15
Space group P2_1/c (No. 14), 88 atoms in the conventional cell
Cell: a = 10.051 Å, b = 7.186 Å, c = 15.419 Å, β = 111.57 °
Li ×4 at 0.8566 0.8870 0.2709; neighbours 5 O at 1.95–2.31 Å
V ×4 at 0.9110 0.8796 0.5402; neighbours 6 O at 1.59–2.52 Å
V ×4 at 0.9201 0.3714 0.5419; neighbours 6 O at 1.59–2.68 Å
V ×4 at 0.3725 0.8761 0.1218; neighbours 6 O at 1.58–2.34 Å
V ×4 at 0.3907 0.3756 0.1362; neighbours 6 O at 1.63–2.23 Å
V ×4 at 0.3933 0.3690 0.9091; neighbours 6 O at 1.59–2.51 Å
V ×4 at 0.3944 0.8782 0.9095; neighbours 6 O at 1.61–2.22 Å
O ×4 at 0.7708 0.3790 0.3579; neighbours 2 V at 1.58–2.68 Å
O ×4 at 0.7735 0.8734 0.3667; neighbours 2 V at 1.63–2.52 Å, 1 Li at 1.95 Å
O ×4 at 0.9833 0.8983 0.6506; neighbours 1 V at 1.59 Å, 1 Li at 2.24 Å
O ×4 at 0.9921 0.3522 0.6520; neighbours 1 V at 1.59 Å, 1 Li at 2.31 Å
O ×4 at 0.9250 0.1247 0.5029; neighbours 3 V at 1.87–1.99 Å
O ×4 at 0.9313 0.6256 0.5134; neighbours 3 V at 1.89–1.97 Å
O ×4 at 0.2688 0.8725 0.9842; neighbours 3 V at 1.79–2.00 Å
O ×4 at 0.2762 0.3782 0.9820; neighbours 3 V at 1.78–2.23 Å
O ×4 at 0.4249 0.1190 0.1164; neighbours 3 V at 1.83–2.00 Å
O ×4 at 0.4237 0.6321 0.1169; neighbours 3 V at 1.84–2.02 Å
O ×4 at 0.2728 0.3413 0.8082; neighbours 1 V at 1.59 Å, 1 Li at 2.17 Å
O ×4 at 0.2689 0.9138 0.8099; neighbours 1 V at 1.61 Å, 1 Li at 2.01 Å
O ×4 at 0.4410 0.6163 0.9234; neighbours 4 V at 1.83–2.51 Å
O ×4 at 0.4518 0.1333 0.9442; neighbours 4 V at 1.81–2.34 Å
O ×4 at 0.5081 0.6247 0.7504; neighbours 2 V at 1.67–1.95 Å
Volume 258.9 Å³ per formula unit, formation energy -5058 kJ/mol

CaEuZr2O6
Space group Cmmm (No. 65), 20 atoms in the conventional cell
Cell: a = 8.016 Å, b = 8.070 Å, c = 4.145 Å
Ca ×2 at 0.5000 0.0000 0.5000; neighbours 8 O at 2.53–2.84 Å
Eu ×2 at 0.0000 0.0000 0.5000; neighbours 12 O at 2.55–3.29 Å
Zr ×4 at 0.2500 0.7500 0.0000; neighbours 6 O at 2.07–2.09 Å
O ×4 at 0.2500 0.7500 0.5000; neighbours 2 Zr at 2.07 Å, 2 Eu at 2.84 Å, 2 Ca at 2.84 Å
O ×4 at 0.0000 0.1850 0.0000; neighbours 2 Zr at 2.07 Å, 2 Eu at 2.55 Å
O ×4 at 0.3190 0.0000 0.0000; neighbours 2 Zr at 2.09 Å, 2 Ca at 2.53 Å, 2 Eu at 3.29 Å
Volume 134.0 Å³ per formula unit, formation energy -3477 kJ/mol

LaNdNi10
Space group Pmmm (No. 47), 12 atoms in the conventional cell
Cell: a = 3.951 Å, b = 4.955 Å, c = 8.586 Å
La ×1 at 0.5000 0.0000 0.5000; neighbours 18 Ni at 2.87–3.19 Å, 4 La at 3.95–4.95 Å, 4 Nd at 4.96 Å
Nd ×1 at 0.5000 0.5000 0.0000; neighbours 18 Ni at 2.84–3.17 Å, 4 Nd at 3.95–4.95 Å, 4 La at 4.96 Å
Ni ×2 at 0.5000 0.0000 0.8362; neighbours 9 Ni at 2.42–2.86 Å, 2 Nd at 2.85 Å, 1 La at 2.89 Å
Ni ×2 at 0.5000 0.5000 0.3303; neighbours 9 Ni at 2.43–2.91 Å, 1 Nd at 2.84 Å, 2 La at 2.87 Å
Ni ×1 at 0.0000 0.5000 0.5000; neighbours 8 Ni at 2.45–2.50 Å, 4 La at 3.17 Å
Ni ×1 at 0.0000 0.0000 0.0000; neighbours 8 Ni at 2.42–2.46 Å, 4 Nd at 3.17 Å
Ni ×4 at 0.0000 0.2513 0.7527; neighbours 8 Ni at 2.43–2.50 Å, 2 Nd at 3.15 Å, 2 La at 3.19 Å
Volume 168.1 Å³ per formula unit, formation energy -314 kJ/mol

Ag2Mo3Te3O16
Space group C2 (No. 5), 48 atoms in the conventional cell
Cell: a = 10.272 Å, b = 11.243 Å, c = 7.375 Å, β = 127.64 °
Ag ×2 at 0.5000 0.6016 0.5000; neighbours 6 O at 2.44–2.51 Å
Ag ×2 at 0.5000 0.0275 0.0000; neighbours 2 O at 2.27 Å
Te ×2 at 0.5000 0.0908 0.5000; neighbours 4 O at 1.90–2.04 Å
Te ×4 at 0.2776 0.2561 0.0021; neighbours 3 O at 1.85–1.91 Å
Mo ×4 at 0.2275 0.8385 0.4700; neighbours 6 O at 1.71–2.22 Å
Mo ×2 at 0.5000 0.5000 0.0000; neighbours 6 O at 1.73–2.21 Å
O ×4 at 0.3375 0.2012 0.4388; neighbours 1 Te at 1.90 Å, 1 Mo at 1.96 Å
O ×4 at 0.3938 0.1140 0.1614; neighbours 2 Te at 1.91–2.04 Å, 1 Ag at 2.27 Å
O ×4 at 0.2696 0.2091 0.7548; neighbours 1 Te at 1.85 Å, 1 Mo at 2.22 Å, 1 Ag at 2.51 Å
O ×4 at 0.4719 0.3485 0.1638; neighbours 1 Te at 1.89 Å, 2 Mo at 2.18–2.21 Å
O ×4 at 0.1964 0.9414 0.6131; neighbours 1 Mo at 1.72 Å, 1 Ag at 2.44 Å
O ×4 at 0.4377 0.8280 0.6512; neighbours 1 Mo at 1.71 Å
O ×4 at 0.2176 0.9517 0.2579; neighbours 2 Mo at 1.93–1.97 Å
O ×4 at 0.4469 0.5952 0.1293; neighbours 1 Mo at 1.73 Å, 1 Ag at 2.44 Å
Volume 337.3 Å³ per formula unit, formation energy -3363 kJ/mol